# Crystal structures (computed, from a machine-learned potential, ±0.05 eV per atom)

Mg6CuSn
Space group Amm2 (No. 38), 16 atoms in the conventional cell
Cell: a = 4.915 Å, b = 6.360 Å, c = 10.580 Å
Mg ×4 at 0.5000 0.7480 0.0877; neighbours 2 Cu at 2.98–3.19 Å, 8 Mg at 3.05–3.21 Å, 2 Sn at 3.08 Å
Mg ×4 at 0.0000 0.7642 0.9127; neighbours 8 Mg at 2.97–3.36 Å, 2 Cu at 3.02 Å, 2 Sn at 3.08 Å
Mg ×2 at 0.0000 0.5000 0.1700; neighbours 2 Cu at 2.97 Å, 10 Mg at 2.97–3.20 Å
Mg ×2 at 0.0000 0.5000 0.6650; neighbours 10 Mg at 3.05–3.18 Å, 2 Sn at 3.06 Å
Cu ×2 at 0.5000 0.5000 0.3270; neighbours 10 Mg at 2.97–3.19 Å, 2 Sn at 3.18 Å
Sn ×2 at 0.5000 0.5000 0.8366; neighbours 10 Mg at 3.06–3.09 Å, 2 Cu at 3.18 Å
Volume 165.4 Å³ per formula unit, formation energy -0.09 eV per formula unit

PrNi9Si2
Space group I4_1/amd (No. 141), 48 atoms in the conventional cell, origin choice 2
Cell: a = 9.778 Å, c = 6.187 Å
Pr ×4 at 0.0000 0.7500 0.6250; neighbours 18 Ni at 3.03–3.17 Å, 4 Si at 3.37 Å
Si ×8 at 0.5000 0.0000 0.5000; neighbours 10 Ni at 2.33–2.56 Å, 2 Pr at 3.37 Å
Ni ×4 at 0.5000 0.7500 0.3750; neighbours 4 Si at 2.56 Å, 8 Ni at 2.60 Å, 2 Pr at 3.09 Å
Ni ×32 at 0.2034 0.6254 0.9380; neighbours 2 Si at 2.33–2.37 Å, 8 Ni at 2.41–2.60 Å, 2 Pr at 3.03–3.17 Å
Volume 147.9 Å³ per formula unit, formation energy -5.49 eV per formula unit

Li3VF6
Space group P2_1/c (No. 14), 20 atoms in the conventional cell
Cell: a = 5.010 Å, b = 5.079 Å, c = 9.091 Å, β = 123.22 °
Li ×2 at 0.5000 0.5000 0.5000; neighbours 6 F at 1.92–2.17 Å
Li ×4 at 0.7270 0.0293 0.7375; neighbours 4 F at 1.90–2.00 Å
V ×2 at 0.0000 0.5000 0.0000; neighbours 6 F at 1.91–1.98 Å
F ×4 at 0.6317 0.4022 0.7644; neighbours 3 Li at 1.90–2.17 Å, 1 V at 1.98 Å
F ×4 at 0.9262 0.1830 0.0848; neighbours 1 V at 1.91 Å, 2 Li at 1.93–2.05 Å
F ×4 at 0.2686 0.1744 0.4417; neighbours 1 V at 1.91 Å, 2 Li at 1.92–1.94 Å
Volume 96.8 Å³ per formula unit, formation energy -31.84 eV per formula unit

RbMg14Mo
Space group P-6m2 (No. 187), 16 atoms in the conventional cell
Cell: a = 6.465 Å, c = 10.437 Å
Rb ×1 at 0.6667 0.3333 0.0000; neighbours 18 Mg at 3.23–4.48 Å
Mg ×3 at 0.6789 0.8394 0.0000; neighbours 10 Mg at 3.11–3.45 Å, 2 Rb at 3.23 Å
Mg ×3 at 0.6565 0.8282 0.5000; neighbours 10 Mg at 3.00–3.33 Å, 2 Mo at 3.23 Å
Mg ×6 at 0.8307 0.1693 0.2787; neighbours 1 Mo at 2.95 Å, 10 Mg at 3.00–3.45 Å, 1 Rb at 3.44 Å
Mg ×2 at 0.3333 0.6667 0.2368; neighbours 12 Mg at 3.14–3.29 Å, 3 Rb at 4.48 Å
Mo ×1 at 0.6667 0.3333 0.5000; neighbours 12 Mg at 2.95–3.23 Å
Volume 377.7 Å³ per formula unit, formation energy 4.12 eV per formula unit

CaCo6O2F10
Space group P1 (No. 1), 19 atoms in the conventional cell
Cell: a = 4.807 Å, b = 5.036 Å, c = 9.464 Å, α = 90.98 °, β = 90.12 °, γ = 93.32 °
Ca ×1 at 0.4538 0.9589 0.0071; neighbours 5 F at 2.18–2.54 Å, 2 O at 2.22–2.91 Å
Co ×1 at 0.9660 0.4064 0.0148; neighbours 1 O at 1.89 Å, 4 F at 1.90–2.43 Å
Co ×1 at 0.9629 0.9328 0.3404; neighbours 1 O at 1.90 Å, 5 F at 2.05–2.31 Å
Co ×1 at 0.0155 0.9753 0.6587; neighbours 6 F at 2.03–2.32 Å
Co ×1 at 0.4499 0.4788 0.2000; neighbours 2 O at 1.84–1.99 Å, 3 F at 1.97–2.37 Å
Co ×1 at 0.5126 0.4877 0.8100; neighbours 5 F at 1.97–2.11 Å, 1 O at 2.02 Å
Co ×1 at 0.5135 0.4728 0.4899; neighbours 1 O at 1.92 Å, 5 F at 2.07–2.19 Å
O ×1 at 0.6870 0.6475 0.3307; neighbours 3 Co at 1.84–1.92 Å
O ×1 at 0.3558 0.3839 0.0003; neighbours 3 Co at 1.89–2.02 Å, 2 Ca at 2.22–2.91 Å
F ×1 at 0.7881 0.1635 0.1539; neighbours 3 Co at 1.97–2.37 Å, 1 Ca at 2.31 Å
F ×1 at 0.7991 0.1955 0.8421; neighbours 3 Co at 2.07–2.32 Å, 1 Ca at 2.54 Å
F ×1 at 0.7941 0.1519 0.5073; neighbours 3 Co at 2.03–2.17 Å
F ×1 at 0.7908 0.7082 0.9460; neighbours 2 Co at 1.90–2.11 Å, 1 Ca at 2.18 Å
F ×1 at 0.7241 0.6681 0.6570; neighbours 3 Co at 1.97–2.08 Å
F ×1 at 0.2998 0.2927 0.6561; neighbours 3 Co at 1.99–2.07 Å
F ×1 at 0.2716 0.2301 0.3354; neighbours 3 Co at 1.97–2.18 Å
F ×1 at 0.1682 0.7624 0.1662; neighbours 3 Co at 2.05–2.43 Å, 1 Ca at 2.24 Å
F ×1 at 0.2627 0.8129 0.8055; neighbours 2 Co at 2.04–2.09 Å, 1 Ca at 2.21 Å
F ×1 at 0.1983 0.7706 0.5000; neighbours 3 Co at 2.04–2.19 Å
Volume 228.7 Å³ per formula unit, formation energy -42.16 eV per formula unit

Ga2VO5
Space group C2/c (No. 15), 32 atoms in the conventional cell
Cell: a = 9.865 Å, b = 4.955 Å, c = 6.863 Å, β = 110.62 °
V ×4 at 0.0000 0.0000 0.5000; neighbours 6 O at 1.86–1.99 Å
Ga ×8 at 0.6358 0.0024 0.7281; neighbours 6 O at 1.87–2.27 Å
O ×4 at 0.0000 0.2016 0.7500; neighbours 2 V at 1.99 Å, 2 Ga at 2.04 Å
O ×8 at 0.5883 0.1660 0.9541; neighbours 1 V at 1.95 Å, 3 Ga at 1.95–2.27 Å
O ×8 at 0.6806 0.3513 0.6453; neighbours 1 V at 1.86 Å, 2 Ga at 1.87–1.92 Å
Volume 78.5 Å³ per formula unit, formation energy -18.43 eV per formula unit